Relaxed crystal structures (computed, ±0.7 kcal/mol per atom)

### Bi6P2O15
Space group P1 (No. 1), 46 atoms in the conventional cell
Cell: a = 5.419 Å, b = 7.302 Å, c = 17.447 Å, α = 100.69 °, β = 90.01 °, γ = 111.24 °
Bi ×1; neighbours 6 O at 2.19–2.59 Å
Bi ×1; neighbours 7 O at 2.18–2.67 Å
Bi ×1; neighbours 5 O at 2.10–2.81 Å
Bi ×1; neighbours 7 O at 2.18–2.83 Å
Bi ×1; neighbours 7 O at 2.22–2.75 Å
Bi ×1; neighbours 5 O at 2.19–2.67 Å
Bi ×1; neighbours 5 O at 2.22–2.40 Å
Bi ×1; neighbours 7 O at 2.23–2.76 Å
Bi ×1; neighbours 7 O at 2.25–2.81 Å
Bi ×1; neighbours 8 O at 2.21–2.85 Å
Bi ×1; neighbours 6 O at 2.18–2.76 Å
Bi ×1; neighbours 8 O at 2.22–2.84 Å
P ×1; neighbours 4 O at 1.53 Å
P ×1; neighbours 4 O at 1.52–1.55 Å
P ×1; neighbours 4 O at 1.54 Å
P ×1; neighbours 4 O at 1.53–1.55 Å
O ×1; neighbours 4 Bi at 2.18–2.83 Å
O ×1; neighbours 1 O at 1.47 Å, 2 Bi at 2.29–2.50 Å
O ×1; neighbours 1 P at 1.55 Å, 2 Bi at 2.36–2.75 Å
O ×1; neighbours 1 P at 1.54 Å, 2 Bi at 2.40–2.81 Å
O ×1; neighbours 1 P at 1.54 Å, 2 Bi at 2.59 Å
O ×1; neighbours 4 Bi at 2.18–2.84 Å
O ×1; neighbours 4 Bi at 2.22–2.45 Å
O ×1; neighbours 1 P at 1.55 Å, 2 Bi at 2.44–2.54 Å
O ×1; neighbours 4 Bi at 2.19–2.54 Å
O ×1; neighbours 1 P at 1.54 Å, 2 Bi at 2.46–2.76 Å
O ×1; neighbours 1 P at 1.53 Å, 1 Bi at 2.67 Å
O ×1; neighbours 4 Bi at 2.20–2.40 Å
O ×1; neighbours 1 O at 1.47 Å, 1 Bi at 2.19 Å
O ×1; neighbours 1 P at 1.55 Å, 2 Bi at 2.35–2.71 Å
O ×1; neighbours 3 Bi at 2.26–2.81 Å
O ×1; neighbours 1 P at 1.54 Å, 2 Bi at 2.38–2.47 Å
O ×1; neighbours 4 Bi at 2.22–2.46 Å
O ×1; neighbours 4 Bi at 2.22–2.50 Å
O ×1; neighbours 2 Bi at 2.10–2.18 Å
O ×1; neighbours 4 Bi at 2.21–2.54 Å
O ×1; neighbours 1 P at 1.52 Å, 2 Bi at 2.38–2.82 Å
O ×1; neighbours 4 Bi at 2.19–2.67 Å
O ×1; neighbours 1 P at 1.53 Å, 2 Bi at 2.66 Å
O ×1; neighbours 1 P at 1.55 Å, 2 Bi at 2.31–2.85 Å
O ×1; neighbours 1 P at 1.53 Å, 2 Bi at 2.67–2.76 Å
O ×1; neighbours 1 P at 1.53 Å, 2 Bi at 2.26–2.75 Å
O ×1; neighbours 1 P at 1.54 Å, 2 Bi at 2.44–2.67 Å
O ×1; neighbours 1 P at 1.54 Å, 1 Bi at 2.30 Å
O ×1; neighbours 1 P at 1.54 Å, 2 Bi at 2.37–2.67 Å
O ×1; neighbours 4 Bi at 2.16–2.65 Å
Volume 315.4 Å³ per formula unit, formation energy −821 kcal/mol

---

### Bi3P3O14
Space group C2 (No. 5), 40 atoms in the conventional cell
Cell: a = 12.142 Å, b = 7.019 Å, c = 6.436 Å, β = 90.59 °
Bi ×4; neighbours 8 O at 2.18–2.87 Å
Bi ×2; neighbours 8 O at 2.18–2.86 Å
P ×4; neighbours 4 O at 1.53 Å
P ×2; neighbours 4 O at 1.54 Å
O ×4; neighbours 1 P at 1.54 Å, 2 Bi at 2.20–2.86 Å
O ×4; neighbours 1 P at 1.54 Å, 2 Bi at 2.18–2.86 Å
O ×4; neighbours 1 P at 1.54 Å, 2 Bi at 2.18–2.87 Å
O ×4; neighbours 1 P at 1.53 Å, 2 Bi at 2.36–2.60 Å
O ×4; neighbours 1 P at 1.54 Å, 2 Bi at 2.36–2.61 Å
O ×4; neighbours 1 P at 1.54 Å, 2 Bi at 2.35–2.62 Å
O ×4; neighbours 1 O at 1.21 Å
Volume 274.2 Å³ per formula unit, formation energy −862 kcal/mol

---

### Pb3Bi32P10O76
Space group C2 (No. 5), 242 atoms in the conventional cell
Cell: a = 19.446 Å, b = 11.306 Å, c = 16.247 Å, β = 100.94 °
Bi: neighbours 5 to 8 O at 2.08–2.92 Å
P: neighbours 4 O at 1.52–1.57 Å
Pb: neighbours 8 to 9 O at 2.44–3.03 Å
O: neighbours 1 to 4 Bi at 2.08–2.92 Å, 0 to 2 Pb at 2.44–3.03 Å, 0 to 1 P at 1.52–1.57 Å
Volume 1753.6 Å³ per formula unit, formation energy −4646 kcal/mol

---

### Pb4BiP3O13
Space group Pnma (No. 62), 84 atoms in the conventional cell
Cell: a = 13.209 Å, b = 9.979 Å, c = 9.446 Å
Bi ×4; neighbours 7 O at 2.33–2.82 Å
P ×8; neighbours 4 O at 1.53–1.55 Å
P ×4; neighbours 4 O at 1.51–1.56 Å
Pb ×4; neighbours 6 O at 2.24–3.01 Å
Pb ×8; neighbours 6 O at 2.33–2.88 Å
Pb ×4; neighbours 5 O at 2.24–2.67 Å
O ×8; neighbours 1 P at 1.54 Å, 2 Pb at 2.41–2.45 Å
O ×8; neighbours 1 P at 1.53 Å, 2 Pb at 2.38–2.46 Å
O ×8; neighbours 1 P at 1.56 Å, 1 Bi at 2.33 Å, 1 Pb at 2.88 Å
O ×4; neighbours 1 P at 1.55 Å, 3 Pb at 2.44–3.01 Å
O ×8; neighbours 1 P at 1.54 Å, 1 Bi at 2.46 Å, 1 Pb at 2.81 Å
O ×8; neighbours 1 P at 1.55 Å, 1 Bi at 2.38 Å, 2 Pb at 2.67–2.81 Å
O ×4; neighbours 1 P at 1.51 Å, 1 Bi at 2.82 Å
O ×4; neighbours 4 Pb at 2.24–2.33 Å
Volume 311.3 Å³ per formula unit, formation energy −954 kcal/mol

---

### Pb5Bi17P5O43
Space group P1 (No. 1), 70 atoms in the conventional cell
Cell: a = 11.252 Å, b = 11.320 Å, c = 11.353 Å, α = 117.93 °, β = 92.89 °, γ = 117.95 °
Bi: neighbours 4 to 6 O at 2.05–2.91 Å
P: neighbours 4 O at 1.53–1.57 Å
Pb: neighbours 7 to 9 O at 2.29–3.07 Å
O: neighbours 1 to 4 Bi at 2.05–2.91 Å, 0 to 3 Pb at 2.29–3.07 Å, 0 to 1 P at 1.53–1.57 Å
Volume 1058.9 Å³ per formula unit, formation energy −2574 kcal/mol

---

### Pb3Bi2P3O12
Space group P3 (No. 143), 40 atoms in the conventional cell
Cell: a = 9.689 Å, c = 7.871 Å
Bi ×1; neighbours 6 O at 2.74–2.85 Å
Bi ×1; neighbours 6 O at 2.78–2.88 Å
Bi ×1; neighbours 9 O at 2.31–2.74 Å
Bi ×1; neighbours 9 O at 2.22–2.73 Å
P ×3; neighbours 4 O at 1.54–1.55 Å
P ×3; neighbours 4 O at 1.53–1.56 Å
Pb ×3; neighbours 4 O at 2.42–2.99 Å
Pb ×3; neighbours 5 O at 2.28–2.79 Å
O ×3; neighbours 1 P at 1.54 Å, 2 Pb at 2.57–2.60 Å
O ×3; neighbours 1 P at 1.54 Å, 2 Pb at 2.42–2.70 Å
O ×3; neighbours 1 P at 1.55 Å, 1 Pb at 2.41 Å, 1 Bi at 2.67 Å
O ×3; neighbours 1 P at 1.54 Å, 1 Pb at 2.32 Å, 1 Bi at 2.74 Å
O ×3; neighbours 1 P at 1.55 Å, 2 Bi at 2.31–2.78 Å, 1 Pb at 2.99 Å
O ×3; neighbours 1 P at 1.56 Å, 1 Pb at 2.28 Å, 2 Bi at 2.73–2.85 Å
O ×3; neighbours 1 P at 1.54 Å, 2 Bi at 2.22–2.74 Å
O ×3; neighbours 1 P at 1.53 Å, 2 Bi at 2.52–2.88 Å, 1 Pb at 2.79 Å
Volume 319.9 Å³ per formula unit, formation energy −835 kcal/mol

---

### BiSb3P6O24
Space group R-3 (No. 148), 408 atoms in the conventional cell
Cell: a = 16.970 Å, c = 21.215 Å
Bi ×9
Bi ×3
Sb ×18
Sb ×3
Sb ×6
Sb ×9
P ×18
P ×18
P ×18
P ×18
O ×18
O ×18
O ×18
O ×18
O ×18
O ×18
O ×18
O ×18
O ×18
O ×18
O ×18
O ×18
O ×18
O ×18
O ×18
O ×18
Volume 440.9 Å³ per formula unit, formation energy −1660 kcal/mol

---

### SrBiP2O8
Space group P-1 (No. 2), 24 atoms in the conventional cell
Cell: a = 5.224 Å, b = 7.000 Å, c = 9.483 Å, α = 107.29 °, β = 93.06 °, γ = 97.56 °
Sr ×2; neighbours 9 O at 2.51–2.81 Å
Bi ×2; neighbours 8 O at 2.29–2.79 Å
P ×2; neighbours 4 O at 1.50–1.56 Å
P ×2; neighbours 4 O at 1.52–1.57 Å
O ×2; neighbours 1 P at 1.52 Å, 2 Sr at 2.58–2.64 Å
O ×2; neighbours 1 P at 1.56 Å, 1 Sr at 2.65 Å
O ×2; neighbours 1 P at 1.53 Å, 1 Bi at 2.29 Å, 1 Sr at 2.51 Å
O ×2; neighbours 1 P at 1.57 Å, 2 Bi at 2.33–2.76 Å, 1 Sr at 2.76 Å
O ×2; neighbours 1 P at 1.54 Å, 1 Bi at 2.35 Å
O ×2; neighbours 1 P at 1.52 Å, 3 Sr at 2.63–2.81 Å
O ×2; neighbours 1 P at 1.50 Å, 2 Bi at 2.53–2.58 Å
O ×2; neighbours 1 P at 1.55 Å, 2 Bi at 2.38–2.79 Å, 1 Sr at 2.77 Å
Volume 163.3 Å³ per formula unit, formation energy −641 kcal/mol

---

Crystal structures of LiBi3P6O20 (±19 kJ/mol)

1) Aea2, 502.1 Å³ per formula unit, energy above the lowest 66.8 kJ/mol; a = 13.222 Å, b = 14.408 Å, c = 10.542 Å
   Li: 2 O at 1.84 Å
   Bi: 6 O at 2.09–2.87 Å
   P: 4 O at 1.48–1.62 Å
   O: 1 to 2 P at 1.48–1.62 Å, 0 to 2 Bi at 2.09–2.87 Å, 0 to 1 Li at 1.84 Å
2) P2_1, 426.3 Å³ per formula unit, energy above the lowest 0.0 kJ/mol; a = 8.163 Å, b = 12.676 Å, c = 8.697 Å, β = 108.7 °
   Li: 4 O at 1.92–2.18 Å
   Bi: 5 to 7 O at 2.11–2.91 Å
   P: 4 O at 1.47–1.62 Å
   O: 1 to 2 P at 1.47–1.62 Å, 0 to 2 Bi at 2.11–2.91 Å, 0 to 1 Li at 1.92–2.18 Å

---

Crystal structures of Li3BiS3 (±7 meV/atom)

a) P1, 148.6 Å³ per formula unit, energy above the lowest 51 meV/atom; a = 10.527 Å, b = 10.659 Å, c = 12.151 Å, α = 70.7 °, β = 68.5 °, γ = 89.1 °
   Li: 4 to 6 S at 2.34–2.94 Å
   Bi: 4 S at 2.48–3.28 Å
   S: 4 to 5 Li at 2.34–2.94 Å, 1 to 2 Bi at 2.48–3.28 Å
b) R-3, 141.0 Å³ per formula unit, energy above the lowest 35 meV/atom; a = 7.057 Å, c = 19.618 Å
   Li: 4 S at 2.44–2.47 Å
   Bi: 6 S at 2.67–3.00 Å
   S: 4 Li at 2.44–2.47 Å, 2 Bi at 2.67–3.00 Å
c) P1, 136.6 Å³ per formula unit, energy above the lowest 59 meV/atom; a = 7.457 Å, b = 8.236 Å, c = 8.986 Å, α = 95.3 °, β = 95.4 °, γ = 92.6 °
   Li: 4 to 5 S at 2.35–2.96 Å
   Bi: 4 to 6 S at 2.52–3.36 Å
   S: 3 to 5 Li at 2.35–2.96 Å, 1 to 2 Bi at 2.52–3.36 Å
d) P2_1/c, 140.1 Å³ per formula unit, energy above the lowest 47 meV/atom; a = 4.001 Å, b = 12.025 Å, c = 11.998 Å, β = 103.9 °
   Li: 4 S at 2.39–2.56 Å
   Bi: 4 S at 2.55–3.37 Å
   S: 4 Li at 2.39–2.56 Å, 1 to 2 Bi at 2.55–3.37 Å
e) Pna2_1, 132.9 Å³ per formula unit, energy above the lowest 0 meV/atom; a = 7.673 Å, b = 6.777 Å, c = 10.220 Å
   Li: 4 to 5 S at 2.39–2.78 Å
   Bi: 3 S at 2.53–2.57 Å
   S: 4 to 5 Li at 2.39–2.78 Å, 1 Bi at 2.53–2.57 Å
f) R3c, 135.9 Å³ per formula unit, energy above the lowest 18 meV/atom; a = 10.760 Å, c = 8.134 Å
   Li: 4 S at 2.38–2.49 Å
   Bi: 3 S at 2.55 Å
   S: 4 Li at 2.38–2.49 Å, 1 Bi at 2.55 Å

---

Median bond lengths in relaxed crystals

- Bi(III)–S: neighbours 4, average length, median 2.69 Å, average length, middle 80% 2.66–2.80 Å, crystals 4, example Li5BiS4
- Bi(III)–S: neighbours 6, average length, median 2.83 Å, average length, middle 80% 2.80–2.85 Å, crystals 21, example LiBiS2